## Relaxed crystal structure (calculated, machine-learned potential, ±0.03 eV per atom)

Na3ErBr6
Space group P2_1/c (No. 14), 20 atoms in the conventional cell
Cell: a = 7.083 Å, b = 7.625 Å, c = 12.644 Å, β = 123.05 °
Na ×2 at 0.0000 0.0000 0.0000; neighbours 6 Br at 2.85–2.99 Å
Na ×4 at 0.2064 0.5910 0.2416; neighbours 7 Br at 2.96–3.66 Å
Er ×2 at 0.5000 0.0000 0.5000; neighbours 6 Br at 2.74–2.78 Å
Br ×4 at 0.2556 0.3083 0.4218; neighbours 1 Er at 2.76 Å, 3 Na at 2.89–3.22 Å
Br ×4 at 0.4069 0.9398 0.2594; neighbours 1 Er at 2.78 Å, 3 Na at 2.97–2.99 Å
Br ×4 at 0.1131 0.8210 0.4316; neighbours 1 Er at 2.74 Å, 4 Na at 2.85–3.66 Å
Volume 286.2 Å³ per formula unit, formation energy -19.54 eV per formula unit